## Crystal structures (calculated, from a machine-learned potential, ±1.2 kcal/mol per atom)

NaSmTl2
Space group Fm-3m (No. 225), 16 atoms in the conventional cell
Cell: a = 7.500 Å
Na ×4 at 0.0000 0.0000 0.0000; neighbours 8 Tl at 3.25 Å, 6 Sm at 3.75 Å
Sm ×4 at 0.5000 0.5000 0.5000; neighbours 8 Tl at 3.25 Å, 6 Na at 3.75 Å
Tl ×8 at 0.7500 0.7500 0.7500; neighbours 4 Sm at 3.25 Å, 4 Na at 3.25 Å
Volume 105.5 Å³ per formula unit, formation energy -32 kcal/mol
Same arrangement of atoms: TmCdHg2, CaTmHg2, DyErTl2, DyYHg2

NaSn3
Space group P6_3/mmc (No. 194), 8 atoms in the conventional cell
Cell: a = 6.609 Å, c = 5.475 Å
Na ×2 at 0.6667 0.3333 0.2500; neighbours 12 Sn at 3.31–3.39 Å
Sn ×6 at 0.3175 0.1588 0.7500; neighbours 8 Sn at 3.15–3.46 Å, 4 Na at 3.31–3.39 Å
Volume 103.6 Å³ per formula unit, formation energy -8 kcal/mol
Same arrangement of atoms: NaCd3, Ba3Ac, Sr3Ca, YbGd3

NaSn2
Space group C2/m (No. 12), 48 atoms in the conventional cell
Cell: a = 13.347 Å, b = 6.835 Å, c = 15.384 Å, β = 102.59 °
Na ×4 at 0.8838 0.5000 0.0643; neighbours 8 Sn at 3.21–3.62 Å, 4 Na at 3.44–4.06 Å
Na ×4 at 0.5916 0.5000 0.9175; neighbours 8 Sn at 3.19–3.51 Å, 4 Na at 3.44–4.06 Å
Na ×4 at 0.0000 0.7503 0.5000; neighbours 4 Sn at 3.10 Å, 6 Na at 3.41–3.98 Å
Na ×4 at 0.7281 0.0000 0.4122; neighbours 10 Sn at 3.36–3.72 Å, 4 Na at 3.97 Å
Sn ×8 at 0.8288 0.2160 0.2474; neighbours 4 Sn at 2.87–2.95 Å, 3 Na at 3.30–3.62 Å
Sn ×8 at 0.5445 0.2142 0.2469; neighbours 4 Sn at 2.88–2.93 Å, 3 Na at 3.39–3.46 Å
Sn ×4 at 0.8268 0.5000 0.3847; neighbours 3 Sn at 2.83–2.87 Å, 5 Na at 3.10–3.72 Å
Sn ×4 at 0.6147 0.5000 0.3841; neighbours 3 Sn at 2.83–2.88 Å, 5 Na at 3.10–3.72 Å
Sn ×8 at 0.8482 0.2154 0.8947; neighbours 3 Sn at 2.89–2.94 Å, 4 Na at 3.19–3.61 Å
Volume 85.6 Å³ per formula unit, formation energy -13 kcal/mol